Relaxed crystal structures (calculated, ±0.05 eV per atom)

### Rb2NaO2
Space group P-1 (No. 2), 5 atoms in the conventional cell
Cell: a = 3.847 Å, b = 5.244 Å, c = 5.662 Å, α = 76.54 °, β = 89.40 °, γ = 68.67 °
Rb ×2 at 0.6753 0.1589 0.7025; neighbours 5 O at 2.84–2.95 Å
Na ×1 at 0.0000 0.5000 0.0000; neighbours 4 O at 2.32 Å
O ×2 at 0.6042 0.2846 0.1855; neighbours 2 Na at 2.32 Å, 5 Rb at 2.84–2.95 Å
Volume 103.1 Å³ per formula unit, formation energy -5.35 eV per formula unit

### YbYRh2
Space group Fm-3m (No. 225), 16 atoms in the conventional cell
Cell: a = 6.732 Å
Yb ×4 at 0.0000 0.5000 0.5000; neighbours 8 Rh at 2.92 Å, 6 Y at 3.37 Å
Y ×4 at 0.0000 0.0000 0.5000; neighbours 8 Rh at 2.92 Å, 6 Yb at 3.37 Å
Rh ×8 at 0.7500 0.2500 0.7500; neighbours 4 Y at 2.92 Å, 4 Yb at 2.92 Å, 6 Rh at 3.37 Å
Volume 76.3 Å³ per formula unit, formation energy -2.90 eV per formula unit

### TbAlGe2O7
Space group P2_1/c (No. 14), 44 atoms in the conventional cell
Cell: a = 7.111 Å, b = 6.469 Å, c = 12.545 Å, β = 117.70 °
Tb ×4 at 0.2618 0.3525 0.5277; neighbours 9 O at 2.27–2.68 Å
Al ×4 at 0.2900 0.3996 0.2711; neighbours 5 O at 1.78–1.92 Å
Ge ×4 at 0.2866 0.6575 0.0458; neighbours 4 O at 1.70–1.77 Å
Ge ×4 at 0.1972 0.9115 0.2770; neighbours 4 O at 1.73–1.79 Å
O ×4 at 0.0765 0.3801 0.3079; neighbours 1 Ge at 1.74 Å, 1 Al at 1.78 Å, 1 Tb at 2.45 Å
O ×4 at 0.0889 0.8277 0.0232; neighbours 1 Ge at 1.70 Å, 2 Tb at 2.27–2.39 Å
O ×4 at 0.7206 0.6179 0.2792; neighbours 1 Ge at 1.73 Å, 1 Al at 1.92 Å, 1 Tb at 2.37 Å
O ×4 at 0.2476 0.0013 0.4233; neighbours 2 Ge at 1.76–1.79 Å, 1 Tb at 2.60 Å
O ×4 at 0.2946 0.4474 0.1327; neighbours 1 Ge at 1.73 Å, 1 Al at 1.78 Å, 1 Tb at 2.29 Å
O ×4 at 0.4912 0.8413 0.0809; neighbours 1 Ge at 1.77 Å, 1 Al at 1.82 Å, 2 Tb at 2.45–2.68 Å
O ×4 at 0.3443 0.6842 0.3121; neighbours 1 Ge at 1.74 Å, 1 Al at 1.90 Å, 1 Tb at 2.59 Å
Volume 127.7 Å³ per formula unit, formation energy -30.94 eV per formula unit

### CuClO2
Space group C2/m (No. 12), 16 atoms in the conventional cell
Cell: a = 12.115 Å, b = 3.607 Å, c = 6.168 Å, β = 112.62 °
Cu ×4 at 0.8416 0.5000 0.7590; neighbours 2 O at 1.99 Å, 3 Cl at 2.27–2.80 Å
Cl ×4 at 0.7777 0.5000 0.2721; neighbours 3 Cu at 2.27–2.80 Å
O ×8 at 0.5178 0.3243 0.1880; neighbours 1 O at 1.27 Å, 1 Cu at 1.99 Å
Volume 62.2 Å³ per formula unit, formation energy -1.17 eV per formula unit